Relaxed crystal structures (calculated, machine-learned potential, ±1.2 kcal/mol per atom)

### BaGa2O4
Space group Cc (No. 9), 28 atoms in the conventional cell
Cell: a = 5.431 Å, b = 10.408 Å, c = 8.573 Å, β = 94.86 °
Ba ×4 at 0.0073 0.0359 0.2533; neighbours 7 O at 2.62–3.31 Å
Ga ×4 at 0.5212 0.2098 0.4392; neighbours 4 O at 1.79–1.89 Å
Ga ×4 at 0.9538 0.2824 0.5661; neighbours 4 O at 1.81–1.89 Å
O ×4 at 0.2614 0.3684 0.0736; neighbours 2 Ga at 1.85–1.89 Å, 2 Ba at 2.62–3.31 Å
O ×4 at 0.6813 0.3707 0.4675; neighbours 2 Ga at 1.88 Å, 2 Ba at 2.63–2.87 Å
O ×4 at 0.5524 0.1359 0.2472; neighbours 2 Ga at 1.81–1.84 Å, 2 Ba at 2.68–3.14 Å
O ×4 at 0.6958 0.2770 0.9530; neighbours 2 Ga at 1.79–1.81 Å, 1 Ba at 2.73 Å
Volume 120.7 Å³ per formula unit, formation energy -400 kcal/mol

### Li4Ni3O3F4
Space group I4/mmm (No. 139), 28 atoms in the conventional cell
Cell: a = 2.899 Å, c = 28.400 Å
Li ×4 at 0.0000 0.0000 0.3540; neighbours 5 F at 1.98–2.05 Å, 1 O at 2.05 Å
Li ×4 at 0.0000 0.0000 0.2162; neighbours 6 F at 1.94–2.05 Å
Ni ×4 at 0.5000 0.5000 0.4268; neighbours 5 O at 2.05–2.08 Å, 1 F at 2.12 Å
Ni ×2 at 0.5000 0.5000 0.0000; neighbours 6 O at 2.05–2.10 Å
O ×4 at 0.0000 0.0000 0.4260; neighbours 1 Li at 2.05 Å, 5 Ni at 2.05–2.10 Å
O ×2 at 0.5000 0.5000 0.5000; neighbours 6 Ni at 2.05–2.08 Å
F ×4 at 0.5000 0.5000 0.3522; neighbours 5 Li at 1.94–2.05 Å, 1 Ni at 2.12 Å
F ×4 at 0.5000 0.5000 0.2156; neighbours 6 Li at 1.94–2.05 Å
Volume 119.4 Å³ per formula unit, formation energy -751 kcal/mol

### Li2SnBi
Space group Pm (No. 6), 4 atoms in the conventional cell
Cell: a = 4.542 Å, b = 4.221 Å, c = 4.551 Å, β = 90.06 °
Li ×1 at 0.8740 0.0000 0.6203; neighbours 4 Bi at 3.09 Å, 4 Sn at 3.10 Å, 1 Li at 3.18 Å
Li ×1 at 0.3768 0.0000 0.1274; neighbours 4 Bi at 3.09–3.12 Å, 4 Sn at 3.10 Å, 1 Li at 3.18 Å
Sn ×1 at 0.8773 0.5000 0.1195; neighbours 8 Li at 3.10 Å, 4 Bi at 3.16–3.28 Å
Bi ×1 at 0.3719 0.5000 0.6328; neighbours 8 Li at 3.09–3.12 Å, 4 Sn at 3.16–3.28 Å
Volume 87.2 Å³ per formula unit, formation energy -34 kcal/mol

---

Relaxed crystal structures (±0.07 eV per atom)

### FeNb4S8
Space group P6_3/mmc (No. 194), 26 atoms in the conventional cell
Cell: a = 6.640 Å, c = 12.088 Å
Nb ×2 at 0.0000 0.0000 0.7500; neighbours 6 S at 2.48 Å
Nb ×6 at 0.9876 0.4938 0.2500; neighbours 6 S at 2.44–2.49 Å
Fe ×2 at 0.0000 0.0000 0.0000; neighbours 6 S at 2.44 Å
S ×4 at 0.6667 0.3333 0.3826; neighbours 3 Nb at 2.44 Å
S ×12 at 0.6626 0.8313 0.3782; neighbours 1 Fe at 2.44 Å, 3 Nb at 2.48 Å
Volume 230.8 Å³ per formula unit, formation energy -15.40 eV per formula unit
Same arrangement of atoms: CoNb4Se8, Nb4VSe8, Nb4VS8, MnTa4S8

---

### ThH2S3O12
Space group P-1 (No. 2), 36 atoms in the conventional cell
Cell: a = 5.753 Å, b = 8.951 Å, c = 9.508 Å, α = 64.83 °, β = 87.84 °, γ = 88.93 °
Th ×2 at 0.7465 0.3245 0.8241; neighbours 9 O at 2.34–2.51 Å
H ×2 at 0.6401 0.7836 0.5922; neighbours 1 O at 0.98 Å
H ×2 at 0.0562 0.8242 0.7234; neighbours 1 O at 1.01 Å
S ×2 at 0.7634 0.8766 0.9076; neighbours 4 O at 1.45–1.48 Å
S ×2 at 0.7546 0.6976 0.4249; neighbours 4 O at 1.44–1.55 Å
S ×2 at 0.2527 0.6024 0.8115; neighbours 4 O at 1.45–1.53 Å
O ×2 at 0.8010 0.8597 0.7631; neighbours 1 S at 1.45 Å
O ×2 at 0.6942 0.0450 0.8786; neighbours 1 S at 1.46 Å, 1 Th at 2.35 Å
O ×2 at 0.0212 0.1670 0.0040; neighbours 1 S at 1.48 Å, 1 Th at 2.34 Å
O ×2 at 0.4230 0.2358 0.9968; neighbours 1 S at 1.48 Å, 1 Th at 2.35 Å
O ×2 at 0.7757 0.5358 0.5516; neighbours 1 S at 1.44 Å, 1 Th at 2.48 Å
O ×2 at 0.5537 0.7094 0.3336; neighbours 1 S at 1.45 Å, 1 Th at 2.43 Å
O ×2 at 0.9644 0.7522 0.3280; neighbours 1 S at 1.45 Å, 1 Th at 2.44 Å
O ×2 at 0.7262 0.8265 0.4925; neighbours 1 H at 0.98 Å, 1 S at 1.55 Å
O ×2 at 0.2319 0.5721 0.9735; neighbours 1 S at 1.45 Å, 1 Th at 2.47 Å
O ×2 at 0.0783 0.5114 0.7732; neighbours 1 S at 1.45 Å, 1 Th at 2.46 Å
O ×2 at 0.4859 0.5711 0.7647; neighbours 1 S at 1.46 Å, 1 Th at 2.51 Å
O ×2 at 0.2188 0.7866 0.7086; neighbours 1 H at 1.01 Å, 1 S at 1.53 Å
Volume 221.4 Å³ per formula unit, formation energy -35.06 eV per formula unit

---

### MgY6Ge2S14
Space group P3 (No. 143), 23 atoms in the conventional cell
Cell: a = 9.808 Å, c = 5.672 Å
Y ×3 at 0.9746 0.4392 0.7505; neighbours 8 S at 2.73–3.17 Å
Y ×3 at 0.6906 0.8923 0.2437; neighbours 8 S at 2.72–3.11 Å
Mg ×1 at 0.3333 0.6667 0.5245; neighbours 6 S at 2.55–2.57 Å
Ge ×1 at 0.6667 0.3333 0.1695; neighbours 4 S at 2.16–2.22 Å
Ge ×1 at 0.0000 0.0000 0.6606; neighbours 4 S at 2.17–2.21 Å
S ×3 at 0.8157 0.5683 0.0082; neighbours 1 Ge at 2.22 Å, 3 Y at 2.77–2.94 Å
S ×3 at 0.8514 0.7646 0.5020; neighbours 1 Ge at 2.21 Å, 3 Y at 2.78–2.96 Å
S ×1 at 0.6667 0.3333 0.5508; neighbours 1 Ge at 2.16 Å, 3 Y at 2.89 Å
S ×1 at 0.0000 0.0000 0.0430; neighbours 1 Ge at 2.17 Å, 3 Y at 2.90 Å
S ×3 at 0.0810 0.5101 0.2854; neighbours 1 Mg at 2.55 Å, 4 Y at 2.72–3.17 Å
S ×3 at 0.5860 0.8256 0.7680; neighbours 1 Mg at 2.57 Å, 4 Y at 2.73–3.11 Å
Volume 472.5 Å³ per formula unit, formation energy -43.25 eV per formula unit
Same arrangement of atoms: MgEr6Ge2S14, NiLa6Si2S14, Er6MnGe2S14, CdNd6Ge2S14

---

### K2GaAuCl6
Space group Fm-3m (No. 225), 40 atoms in the conventional cell
Cell: a = 10.003 Å
K ×8 at 0.7500 0.7500 0.7500; neighbours 12 Cl at 3.54 Å
Ga ×4 at 0.5000 0.5000 0.0000; neighbours 6 Cl at 2.35 Å
Au ×4 at 0.5000 0.5000 0.5000; neighbours 6 Cl at 2.65 Å
Cl ×24 at 0.2352 0.0000 0.0000; neighbours 1 Ga at 2.35 Å, 1 Au at 2.65 Å, 4 K at 3.54 Å
Volume 250.2 Å³ per formula unit, formation energy -13.90 eV per formula unit
Same arrangement of atoms: Sr2TbNbO6, Cs2TlAlBr6, Rb2AgInI6, Sr2SmUO6

---

### TiBO3
Space group C2/c (No. 15), 20 atoms in the conventional cell
Cell: a = 7.995 Å, b = 4.712 Å, c = 5.617 Å, β = 118.14 °
Ti ×4 at 0.2500 0.2500 0.0000; neighbours 6 O at 2.03–2.10 Å
B ×4 at 0.0000 0.2479 0.2500; neighbours 3 O at 1.38 Å
O ×8 at 0.1489 0.3928 0.2479; neighbours 1 B at 1.38 Å, 2 Ti at 2.03–2.10 Å
O ×4 at 0.0000 0.0440 0.7500; neighbours 1 B at 1.38 Å, 2 Ti at 2.06 Å
Volume 46.6 Å³ per formula unit, formation energy -14.74 eV per formula unit

---

### K4P3NO13
Space group P-1 (No. 2), 42 atoms in the conventional cell
Cell: a = 6.645 Å, b = 9.046 Å, c = 12.339 Å, α = 69.19 °, β = 84.28 °, γ = 89.97 °
K ×2 at 0.3874 0.0475 0.6587; neighbours 9 O at 2.65–3.33 Å, 1 N at 3.09 Å
K ×2 at 0.7797 0.3220 0.8218; neighbours 8 O at 2.60–3.40 Å
K ×2 at 0.2604 0.6383 0.8854; neighbours 7 O at 2.66–3.10 Å
K ×2 at 0.1236 0.8033 0.5486; neighbours 9 O at 2.61–3.25 Å
P ×2 at 0.7489 0.7640 0.0255; neighbours 3 O at 1.49–1.59 Å, 1 N at 1.72 Å
P ×2 at 0.8336 0.9413 0.7752; neighbours 4 O at 1.49–1.63 Å
P ×2 at 0.6576 0.7535 0.6575; neighbours 4 O at 1.50–1.70 Å
N ×2 at 0.2725 0.1499 0.8699; neighbours 1 P at 1.72 Å, 1 K at 3.09 Å
O ×2 at 0.5494 0.6829 0.0349; neighbours 1 P at 1.49 Å, 3 K at 2.66–3.04 Å
O ×2 at 0.9330 0.6672 0.0434; neighbours 1 P at 1.49 Å, 3 K at 2.68–2.85 Å
O ×2 at 0.7845 0.9200 0.9126; neighbours 2 P at 1.59–1.63 Å, 1 K at 3.40 Å
O ×2 at 0.7832 0.1077 0.7103; neighbours 1 P at 1.49 Å, 3 K at 2.75–3.00 Å
O ×2 at 0.6650 0.8223 0.7683; neighbours 2 P at 1.58–1.70 Å, 2 K at 2.81–3.10 Å
O ×2 at 0.0409 0.8879 0.7551; neighbours 1 P at 1.49 Å, 3 K at 2.65–2.91 Å
O ×2 at 0.7960 0.6173 0.6840; neighbours 1 P at 1.50 Å, 2 K at 2.60–2.76 Å
O ×2 at 0.4345 0.7158 0.6674; neighbours 1 P at 1.50 Å, 3 K at 2.61–2.98 Å
O ×2 at 0.7323 0.8954 0.5504; neighbours 1 P at 1.52 Å, 4 K at 2.65–3.10 Å
O ×2 at 0.5139 0.3783 0.6463; neighbours 1 O at 1.20 Å, 2 K at 2.84–3.06 Å
O ×2 at 0.6358 0.3971 0.5632; neighbours 1 O at 1.20 Å, 3 K at 3.01–3.33 Å
O ×2 at 0.0889 0.4205 0.6285; neighbours 1 O at 1.20 Å, 2 K at 2.87–3.25 Å
O ×2 at 0.1294 0.3256 0.5823; neighbours 1 O at 1.20 Å, 2 K at 2.95–2.97 Å
Volume 344.7 Å³ per formula unit, formation energy -36.32 eV per formula unit